ATiCo11 (Imm2), A = Sm, Dy, Ho and Er (computed, machine-learned potential, ±0.05 eV per atom)

| compound | a (Å) | b (Å) | c (Å) | volume per formula unit (Å³) | A–Co distance (Å) | formation energy from the elements (eV per formula unit) |
| --- | --- | --- | --- | --- | --- | --- |
| SmTiCo11 | 4.671 | 8.376 | 8.341 | 163.2 | 2.91 | -1.48 |
| DyTiCo11 | 4.661 | 8.337 | 8.313 | 161.5 | 2.89 | -1.69 |
| HoTiCo11 | 4.660 | 8.330 | 8.306 | 161.2 | 2.88 | -1.70 |
| ErTiCo11 | 4.657 | 8.322 | 8.300 | 160.8 | 2.88 | -1.73 |

TTlTe2 (R-3m), T = Pr, Nd, Sm, Gd, Tb, Dy, Ho and Er (±0.03 eV per atom)

compound: PrTlTe2, NdTlTe2, SmTlTe2, GdTlTe2, TbTlTe2, DyTlTe2, HoTlTe2, ErTlTe2
a (Å): 4.505, 4.480, 4.455, 4.408, 4.393, 4.388, 4.379, 4.360
c (Å): 24.084, 24.118, 24.064, 24.127, 24.158, 24.100, 24.099, 24.133
volume per formula unit (Å³): 141.1, 139.7, 137.9, 135.3, 134.6, 134.0, 133.4, 132.5
T–Te distance (Å): 3.16, 3.14, 3.12, 3.09, 3.08, 3.07, 3.06, 3.05
formation energy from the elements (eV per formula unit): −4.78, −4.78, −4.74, −4.69, −4.71, −4.78, −4.76, −4.76

RTm3 (P6_3/mmc), R = Sm, Dy, Ho, Er and Lu (±0.05 eV per atom)

compound,a (Å),c (Å),formation energy from the elements (eV per formula unit)
SmTm3,7.073,5.622,0.01
DyTm3,7.036,5.587,-0.01
HoTm3,7.032,5.579,0.00
ErTm3,7.028,5.573,0.00
LuTm3,7.022,5.560,0.02

GDyHg2 (Fm-3m), G = Pm, Tb, Tm and Yb (±1.2 kcal/mol per atom)

compound  a (Å)  volume per formula unit (Å³)  G–Hg distance (Å)  formation energy (kcal/mol)
PmDyHg2   7.396  101.1                         3.20               -59
TbDyHg2   7.328  98.4                          3.17               -60
TmDyHg2   7.274  96.2                          3.15               -60
YbDyHg2   7.350  99.3                          3.18               -60

AWO5 (P2_1/c), A = Gd, Dy, Ho, Er and Lu (±0.03 eV/atom)

compound	a (Å)	b (Å)	c (Å)	β (°)	volume per formula unit (Å³)	A–O distance (Å)	formation energy from the elements (eV/atom)
GdWO5	5.345	12.511	6.929	118.2	102.1	2.32	-2.678
DyWO5	5.310	12.395	6.864	118.0	99.7	2.29	-2.700
HoWO5	5.302	12.347	6.841	118.2	98.7	2.28	-2.707
ErWO5	5.289	12.309	6.823	118.3	97.8	2.27	-2.714
LuWO5	5.259	12.203	6.761	118.4	95.4	2.24	-2.695

QYTl2 (Fm-3m), Q = Sm, Tb, Dy and Tm (±0.05 eV per atom)

SmYTl2: a 7.552 Å; volume per formula unit 107.7 Å³; Q–Tl distance 3.27 Å; formation energy -2.20 eV per formula unit. TbYTl2: a 7.495 Å; volume per formula unit 105.3 Å³; Q–Tl distance 3.25 Å; formation energy -2.13 eV per formula unit. DyYTl2: a 7.483 Å; volume per formula unit 104.8 Å³; Q–Tl distance 3.24 Å; formation energy -2.12 eV per formula unit. TmYTl2: a 7.457 Å; volume per formula unit 103.7 Å³; Q–Tl distance 3.23 Å; formation energy -2.01 eV per formula unit.